Polymorphs of PbN2S2 (computed, machine-learned potential, ±3 kJ/mol)

A) P2_12_12_1, 99.1 Å³ per formula unit, relative energy 0.0 kJ/mol; a = 4.149 Å, b = 7.680 Å, c = 12.446 Å
   Pb: 3 N at 2.36–3.06 Å, 1 S at 2.72 Å
   S: 1 to 2 N at 1.54–1.70 Å, 0 to 1 Pb at 2.72 Å
   N: 1 to 2 S at 1.54–1.70 Å, 0 to 3 Pb at 2.36–3.06 Å

B) P-1, 99.7 Å³ per formula unit, relative energy 21.5 kJ/mol; a = 4.355 Å, b = 5.919 Å, c = 15.886 Å, α = 80.6 °, β = 86.5 °, γ = 81.2 °
   Pb: 2 N at 2.30–2.80 Å, 2 S at 2.80–2.85 Å
   S: 1 to 2 N at 1.51–1.72 Å, 0 to 2 Pb at 2.80–2.85 Å
   N: 1 to 2 S at 1.51–1.72 Å, 1 Pb at 2.30–2.80 Å

* * *

Crystal structures (±1.2 kcal/mol per atom)

### Sr8PbN6
Space group P1 (No. 1), 45 atoms in the conventional cell
Cell: a = 4.777 Å, b = 15.929 Å, c = 16.487 Å, α = 116.31 °, β = 91.08 °, γ = 90.98 °
Sr ×1 at 0.3077 0.9444 0.6374; neighbours 3 N at 2.54–2.61 Å
Sr ×1 at 0.5402 0.5397 0.0136; neighbours 4 N at 2.42–3.42 Å
Sr ×1 at 0.4960 0.4797 0.4592; neighbours 4 N at 2.45–3.30 Å
Sr ×1 at 0.6512 0.1285 0.8017; neighbours 4 N at 2.53–3.22 Å
Sr ×1 at 0.4269 0.9742 0.1775; neighbours 3 N at 2.50–2.58 Å
Sr ×1 at 0.4272 0.2454 0.2634; neighbours 4 N at 2.52–2.92 Å
Sr ×1 at 0.0279 0.1673 0.6452; neighbours 4 N at 2.48–2.66 Å
Sr ×1 at 0.0570 0.4680 0.8102; neighbours 4 N at 2.49–2.69 Å
Sr ×1 at 0.9122 0.2690 0.4234; neighbours 4 N at 2.49–2.58 Å
Sr ×1 at 0.0044 0.7555 0.4117; neighbours 4 N at 2.61–2.88 Å
Sr ×1 at 0.9007 0.7758 0.1315; neighbours 4 N at 2.49–2.76 Å
Sr ×1 at 0.0231 0.4867 0.3095; neighbours 3 N at 2.51–2.65 Å
Sr ×1 at 0.0817 0.6515 0.6394; neighbours 4 N at 2.52–2.61 Å
Sr ×1 at 0.7181 0.9766 0.4780; neighbours 5 N at 2.59–2.92 Å
Sr ×1 at 0.0580 0.3101 0.9528; neighbours 4 N at 2.43–2.69 Å
Sr ×1 at 0.7109 0.8738 0.8018; neighbours 2 N at 2.42–2.46 Å
Sr ×1 at 0.9513 0.0197 0.3174; neighbours 6 N at 2.46–2.88 Å
Sr ×1 at 0.3690 0.1016 0.9701; neighbours 2 N at 2.47–2.49 Å
Sr ×1 at 0.5929 0.5909 0.7550; neighbours 4 N at 2.56–2.91 Å
Sr ×1 at 0.4407 0.1545 0.4809; neighbours 5 N at 2.39–3.16 Å
Sr ×1 at 0.5332 0.3263 0.7819; neighbours 4 N at 2.45–3.43 Å
Sr ×1 at 0.5618 0.3882 0.1246; neighbours 4 N at 2.55–3.17 Å
Sr ×1 at 0.5533 0.6998 0.5240; neighbours 4 N at 2.47–2.75 Å
Sr ×1 at 0.4300 0.8272 0.3042; neighbours 5 N at 2.39–2.92 Å
Pb ×1 at 0.9157 0.0652 0.1114; neighbours 2 N at 2.23–2.29 Å
Pb ×1 at 0.3323 0.3767 0.6068; neighbours 2 N at 2.21 Å
Pb ×1 at 0.1800 0.6131 0.1952; neighbours 2 N at 2.18–2.22 Å
N ×1 at 0.4557 0.9975 0.3424; neighbours 6 Sr at 2.46–2.69 Å
N ×1 at 0.5439 0.2479 0.9686; neighbours 5 Sr at 2.47–2.69 Å
N ×1 at 0.5969 0.7129 0.6876; neighbours 5 Sr at 2.46–2.63 Å
N ×1 at 0.1159 0.5113 0.6711; neighbours 1 Pb at 2.21 Å, 4 Sr at 2.52–2.91 Å
N ×1 at 0.9418 0.1526 0.4870; neighbours 6 Sr at 2.39–2.92 Å
N ×1 at 0.0271 0.2974 0.8005; neighbours 6 Sr at 2.43–3.22 Å
N ×1 at 0.1274 0.4709 0.0871; neighbours 1 Pb at 2.18 Å, 5 Sr at 2.55–3.42 Å
N ×1 at 0.0523 0.6108 0.4704; neighbours 7 Sr at 2.51–3.30 Å
N ×1 at 0.9296 0.8399 0.3089; neighbours 6 Sr at 2.39–2.89 Å
N ×1 at 0.9165 0.1645 0.2581; neighbours 1 Pb at 2.23 Å, 4 Sr at 2.49–2.88 Å
N ×1 at 0.3894 0.9916 0.8063; neighbours 4 Sr at 2.42–2.56 Å
N ×1 at 0.9183 0.9315 0.1303; neighbours 1 Pb at 2.29 Å, 4 Sr at 2.49–2.76 Å
N ×1 at 0.5196 0.0918 0.6369; neighbours 7 Sr at 2.54–3.43 Å
N ×1 at 0.5633 0.5071 0.8558; neighbours 5 Sr at 2.42–2.58 Å
N ×1 at 0.4088 0.3280 0.4604; neighbours 1 Pb at 2.22 Å, 5 Sr at 2.45–2.93 Å
N ×1 at 0.4959 0.8284 0.4810; neighbours 6 Sr at 2.47–2.92 Å
N ×1 at 0.3857 0.6942 0.1318; neighbours 1 Pb at 2.22 Å, 4 Sr at 2.50–2.76 Å
N ×1 at 0.5109 0.4120 0.2880; neighbours 5 Sr at 2.52–2.65 Å
Volume 374.6 Å³ per formula unit, formation energy -116 kcal/mol

### Pb5Ti2N6
Space group C2 (No. 5), 52 atoms in the conventional cell
Cell: a = 9.625 Å, b = 7.527 Å, c = 13.316 Å, β = 97.77 °
Ti ×4 at 0.7557 0.1327 0.8224; neighbours 4 N at 1.90–2.01 Å, 1 Ti at 2.73 Å
Ti ×4 at 0.2398 0.8859 0.6745; neighbours 4 N at 1.88–1.98 Å, 1 Ti at 2.73 Å
Pb ×4 at 0.5620 0.2136 0.2452; neighbours 4 N at 2.36–3.03 Å
Pb ×4 at 0.4376 0.7441 0.2635; neighbours 4 N at 2.33–3.09 Å
Pb ×4 at 0.1324 0.9463 0.9334; neighbours 3 N at 2.33–2.38 Å
Pb ×4 at 0.8599 0.0332 0.5602; neighbours 4 N at 2.33–2.93 Å
Pb ×2 at 0.5000 0.9446 0.0000; neighbours 4 N at 2.26–2.88 Å
Pb ×2 at 0.5000 0.0244 0.5000; neighbours 4 N at 2.30–2.94 Å
N ×4 at 0.9390 0.0090 0.8132; neighbours 1 Ti at 2.01 Å, 3 Pb at 2.33–2.43 Å
N ×4 at 0.1037 0.0435 0.6108; neighbours 1 Ti at 1.88 Å, 3 Pb at 2.33–2.35 Å
N ×4 at 0.5969 0.1429 0.9023; neighbours 1 Ti at 1.98 Å, 3 Pb at 2.26–2.38 Å
N ×4 at 0.3945 0.8327 0.6007; neighbours 1 Ti at 1.93 Å, 3 Pb at 2.30–2.35 Å
N ×4 at 0.2999 0.8807 0.8224; neighbours 2 Ti at 1.91–1.98 Å, 4 Pb at 2.38–3.09 Å
N ×4 at 0.6569 0.1578 0.6896; neighbours 2 Ti at 1.90 Å, 3 Pb at 2.42–2.94 Å
Volume 239.0 Å³ per formula unit, formation energy 7 kcal/mol

### Pb2VN3
Space group P2_1/c (No. 14), 24 atoms in the conventional cell
Cell: a = 7.512 Å, b = 11.316 Å, c = 5.264 Å, β = 106.03 °
V ×4 at 0.0093 0.1599 0.3196; neighbours 4 N at 1.74–1.91 Å
Pb ×4 at 0.7123 0.3849 0.0972; neighbours 4 N at 2.30–2.99 Å
Pb ×4 at 0.2934 0.3967 0.4152; neighbours 4 N at 2.28–3.07 Å
N ×4 at 0.2055 0.0791 0.3114; neighbours 1 V at 1.74 Å, 3 Pb at 2.30–3.07 Å
N ×4 at 0.7968 0.0879 0.1840; neighbours 1 V at 1.76 Å, 3 Pb at 2.28–2.99 Å
N ×4 at 0.0141 0.3144 0.1749; neighbours 2 V at 1.88–1.91 Å, 2 Pb at 2.33 Å
Volume 107.5 Å³ per formula unit, formation energy 9 kcal/mol

### Pb3W3N5
Space group P-1 (No. 2), 22 atoms in the conventional cell
Cell: a = 5.964 Å, b = 8.050 Å, c = 8.540 Å, α = 108.74 °, β = 98.85 °, γ = 99.53 °
Pb ×2 at 0.7548 0.4532 0.5329; neighbours 2 N at 2.61–2.78 Å
Pb ×2 at 0.5306 0.8051 0.8897; neighbours 1 N at 2.53 Å
Pb ×2 at 0.5830 0.6404 0.2298; neighbours 4 N at 2.49–2.85 Å
W ×2 at 0.9136 0.3097 0.9602; neighbours 4 N at 1.86–1.98 Å, 1 W at 2.88 Å
W ×2 at 0.6471 0.0088 0.6375; neighbours 4 N at 1.98–2.21 Å, 2 W at 2.66–2.86 Å
W ×2 at 0.0739 0.8998 0.7015; neighbours 4 N at 1.87–1.96 Å, 1 W at 2.86 Å
N ×2 at 0.0108 0.1281 0.7851; neighbours 3 W at 1.87–2.21 Å, 1 Pb at 2.85 Å
N ×2 at 0.7714 0.7889 0.5679; neighbours 2 W at 1.88–1.98 Å, 2 Pb at 2.61–2.71 Å
N ×2 at 0.7821 0.5257 0.9885; neighbours 2 W at 1.96–1.98 Å, 2 Pb at 2.49–2.53 Å
N ×2 at 0.2935 0.9167 0.5556; neighbours 3 W at 1.96–2.04 Å, 1 Pb at 2.78 Å
N ×2 at 0.0994 0.7877 0.8705; neighbours 2 W at 1.86–1.93 Å, 1 Pb at 2.53 Å
Volume 186.7 Å³ per formula unit, formation energy 64 kcal/mol

### Pb3Y3N5
Space group P-1 (No. 2), 22 atoms in the conventional cell
Cell: a = 6.079 Å, b = 6.892 Å, c = 9.977 Å, α = 70.89 °, β = 85.58 °, γ = 88.68 °
Y ×2 at 0.7919 0.5765 0.1096; neighbours 5 N at 2.24–2.76 Å
Y ×2 at 0.7440 0.6192 0.4581; neighbours 5 N at 2.23–2.69 Å
Y ×2 at 0.1975 0.8078 0.2194; neighbours 5 N at 2.27–2.53 Å
Pb ×2 at 0.7792 0.1433 0.4488; neighbours 3 N at 2.24–2.52 Å
Pb ×2 at 0.6556 0.0799 0.1162; neighbours 3 N at 2.28–2.44 Å
Pb ×2 at 0.7194 0.6467 0.7644; neighbours 4 N at 2.29–3.03 Å
N ×2 at 0.9777 0.4798 0.3323; neighbours 4 Y at 2.23–2.69 Å, 2 Pb at 2.30–2.52 Å
N ×2 at 0.9694 0.9048 0.3801; neighbours 2 Pb at 2.24–2.32 Å, 2 Y at 2.29 Å
N ×2 at 0.8183 0.3788 0.9567; neighbours 2 Pb at 2.29–2.34 Å, 3 Y at 2.35–2.50 Å
N ×2 at 0.4736 0.5947 0.3179; neighbours 4 Y at 2.27–2.76 Å, 1 Pb at 2.44 Å
N ×2 at 0.2847 0.1074 0.0335; neighbours 2 Y at 2.24–2.32 Å, 3 Pb at 2.28–3.03 Å
Volume 196.9 Å³ per formula unit, formation energy -131 kcal/mol

### ZnPb2N2
Space group P-3m1 (No. 164), 5 atoms in the conventional cell
Cell: a = 3.565 Å, c = 9.184 Å
Zn ×1 at 0.0000 0.0000 0.5000; neighbours 2 N at 1.83 Å
Pb ×2 at 0.3333 0.6667 0.1833; neighbours 3 N at 2.32 Å
N ×2 at 0.0000 0.0000 0.6991; neighbours 1 Zn at 1.83 Å, 3 Pb at 2.32 Å
Volume 101.1 Å³ per formula unit, formation energy 52 kcal/mol

### ZnPbN2
Space group Pna2_1 (No. 33), 16 atoms in the conventional cell
Cell: a = 5.994 Å, b = 6.874 Å, c = 5.604 Å
Zn ×4 at 0.0822 0.8747 0.9985; neighbours 4 N at 2.04–2.06 Å
Pb ×4 at 0.0908 0.3756 0.9994; neighbours 4 N at 2.16–2.18 Å
N ×4 at 0.0902 0.3662 0.3881; neighbours 2 Zn at 2.05 Å, 2 Pb at 2.17 Å
N ×4 at 0.0725 0.8840 0.3641; neighbours 2 Zn at 2.04 Å, 2 Pb at 2.16–2.17 Å
Volume 57.7 Å³ per formula unit, formation energy 40 kcal/mol

### PbZrN2
Space group P4/nmm (No. 129), 8 atoms in the conventional cell, origin choice 2
Cell: a = 4.015 Å, c = 7.984 Å
Zr ×2 at 0.7500 0.7500 0.6002; neighbours 5 N at 2.06–2.16 Å
Pb ×2 at 0.7500 0.7500 0.1369; neighbours 5 N at 2.23–2.84 Å
N ×2 at 0.7500 0.2500 0.5000; neighbours 4 Zr at 2.16 Å
N ×2 at 0.7500 0.7500 0.8579; neighbours 1 Zr at 2.06 Å, 5 Pb at 2.23–2.84 Å
Volume 64.3 Å³ per formula unit, formation energy -60 kcal/mol

* * *

Polymorphs of Na3Pb2P6O18 (±19 kJ/mol)

a) P-1, 398.5 Å³ per formula unit, relative energy 0.0 kJ/mol
   Na: 6 O at 2.26–2.89 Å
   P: 4 O at 1.47–1.62 Å
   Pb: 5 O at 2.44–2.99 Å
   O: 1 to 2 P at 1.47–1.62 Å, 0 to 2 Na at 2.26–2.89 Å, 0 to 1 Pb at 2.44–2.99 Å

b) P-1, 400.3 Å³ per formula unit, relative energy 82.5 kJ/mol
   Na: 5 to 8 O at 2.24–2.90 Å
   P: 4 O at 1.47–1.63 Å
   Pb: 4 O at 2.38–2.69 Å
   O: 1 to 2 P at 1.47–1.63 Å, 0 to 2 Na at 2.24–2.90 Å, 0 to 1 Pb at 2.38–2.69 Å